## PrG2Si2 (I4/mmm), G = Fe, Co, Ni and Cu (calculated, ±5 kJ/mol per atom)

- PrFe2Si2: a 4.016 Å, c 9.778 Å, G–Si distance 2.30 Å, formation energy from the elements -291 kJ/mol
- PrCo2Si2: a 3.939 Å, c 9.944 Å, G–Si distance 2.30 Å, formation energy from the elements -372 kJ/mol
- PrNi2Si2: a 4.032 Å, c 9.615 Å, G–Si distance 2.33 Å, formation energy from the elements -398 kJ/mol
- PrCu2Si2: a 4.064 Å, c 9.899 Å, G–Si distance 2.40 Å, formation energy from the elements -304 kJ/mol